## Crystal structures (calculated, from a machine-learned potential, ±1.2 kcal/mol per atom)

### Er2Fe4Si9
Space group P-3m1 (No. 164), 15 atoms in the conventional cell
Cell: a = 3.947 Å, c = 15.750 Å
Er ×2 at 0.6667 0.3333 0.7413; neighbours 8 Si at 2.84–3.12 Å, 6 Fe at 3.15–3.50 Å, 6 Er at 3.95 Å
Fe ×2 at 0.6667 0.3333 0.0903; neighbours 10 Si at 2.31–2.69 Å, 3 Er at 3.50 Å
Fe ×2 at 0.3333 0.6667 0.6032; neighbours 7 Si at 2.31–2.47 Å, 3 Er at 3.15 Å
Si ×2 at 0.6667 0.3333 0.9326; neighbours 4 Fe at 2.31–2.48 Å, 6 Si at 2.51–2.63 Å, 1 Er at 3.01 Å
Si ×2 at 0.3333 0.6667 0.4565; neighbours 4 Fe at 2.31–2.47 Å, 6 Si at 2.64–2.66 Å, 1 Er at 3.12 Å
Si ×2 at 0.0000 0.0000 0.1512; neighbours 4 Si at 2.38–2.63 Å, 3 Fe at 2.47 Å, 3 Er at 2.84 Å
Si ×2 at 0.0000 0.0000 0.6285; neighbours 3 Fe at 2.31 Å, 3 Si at 2.64 Å, 3 Er at 2.89 Å
Si ×1 at 0.0000 0.0000 0.0000; neighbours 8 Si at 2.38–2.51 Å, 6 Fe at 2.69 Å
Volume 212.5 Å³ per formula unit, formation energy −81 kcal/mol

### HgTl
Space group R-3m (No. 166), 6 atoms in the conventional cell
Cell: a = 3.397 Å, c = 15.212 Å
Tl ×3 at 0.6667 0.3333 0.8333; neighbours 6 Hg at 3.21 Å, 6 Tl at 3.40 Å
Hg ×3 at 0.3333 0.6667 0.6667; neighbours 6 Tl at 3.21 Å
Volume 50.7 Å³ per formula unit, formation energy 1 kcal/mol

### La3Ag
Space group Pm-3m (No. 221), 4 atoms in the conventional cell
Cell: a = 4.985 Å
La ×3 at 0.0000 0.5000 0.5000; neighbours 14 La at 3.53–4.99 Å, 4 Ag at 3.53 Å
Ag ×1 at 0.0000 0.0000 0.0000; neighbours 12 La at 3.53 Å
Volume 123.9 Å³ per formula unit, formation energy 4 kcal/mol

### Ce2ZnSb4
Space group P-4m2 (No. 115), 7 atoms in the conventional cell
Cell: a = 4.331 Å, c = 10.108 Å
Ce ×2 at 0.0000 0.5000 0.2504; neighbours 9 Sb at 3.22–4.08 Å, 2 Zn at 3.33 Å, 4 Ce at 4.33 Å
Zn ×1 at 0.0000 0.0000 0.0000; neighbours 4 Sb at 2.66 Å, 4 Ce at 3.33 Å
Sb ×1 at 0.0000 0.0000 0.5000; neighbours 4 Sb at 3.06 Å, 4 Ce at 3.32 Å
Sb ×1 at 0.5000 0.5000 0.5000; neighbours 4 Sb at 3.06 Å, 4 Ce at 3.32 Å
Sb ×2 at 0.0000 0.5000 0.8472; neighbours 2 Zn at 2.66 Å, 5 Ce at 3.22–4.08 Å
Volume 189.6 Å³ per formula unit, formation energy −149 kcal/mol

### Li4Co2Mn3CrP6O24
Space group P1 (No. 1), 40 atoms in the conventional cell
Cell: a = 8.112 Å, b = 8.335 Å, c = 8.593 Å, α = 93.11 °, β = 117.88 °, γ = 116.99 °
Li ×1 at 0.5009 0.2638 0.3740; neighbours 5 O at 1.92–2.25 Å
Li ×1 at 0.4693 0.7201 0.6267; neighbours 5 O at 1.90–2.28 Å
Li ×1 at 0.1482 0.4240 0.8918; neighbours 4 O at 1.91–2.12 Å
Li ×1 at 0.9435 0.1008 0.2910; neighbours 3 O at 1.98–2.11 Å
Mn ×1 at 0.6902 0.6376 0.3392; neighbours 6 O at 2.07–2.39 Å
Mn ×1 at 0.3111 0.8558 0.1556; neighbours 6 O at 1.85–2.25 Å
Mn ×1 at 0.3270 0.3288 0.6924; neighbours 6 O at 2.04–2.67 Å
Cr ×1 at 0.6965 0.1439 0.8538; neighbours 6 O at 1.92–2.02 Å
Co ×1 at 0.9735 0.9744 0.9254; neighbours 4 O at 1.97–2.16 Å
Co ×1 at 0.9941 0.4976 0.4919; neighbours 6 O at 2.03–2.37 Å
P ×1 at 0.2092 0.9138 0.4581; neighbours 4 O at 1.53–1.54 Å
P ×1 at 0.7871 0.5461 0.7464; neighbours 4 O at 1.52–1.54 Å
P ×1 at 0.4631 0.2415 0.0424; neighbours 4 O at 1.52–1.58 Å
P ×1 at 0.5365 0.7710 0.9706; neighbours 4 O at 1.50–1.59 Å
P ×1 at 0.1983 0.4538 0.2399; neighbours 4 O at 1.51–1.56 Å
P ×1 at 0.7919 0.0778 0.5411; neighbours 4 O at 1.50–1.59 Å
O ×1 at 0.5796 0.5477 0.6909; neighbours 1 P at 1.53 Å, 1 Li at 1.99 Å, 1 Mn at 2.04 Å
O ×1 at 0.3357 0.3296 0.9359; neighbours 1 P at 1.52 Å, 1 Li at 1.91 Å, 1 Mn at 2.06 Å
O ×1 at 0.2064 0.0970 0.4726; neighbours 1 P at 1.54 Å, 1 Li at 1.98 Å, 1 Mn at 2.10 Å
O ×1 at 0.1532 0.8417 0.2601; neighbours 1 P at 1.54 Å, 1 Mn at 1.85 Å
O ×1 at 0.4346 0.9524 0.6115; neighbours 1 P at 1.53 Å, 1 Cr at 1.95 Å, 1 Li at 2.08 Å
O ×1 at 0.0341 0.7557 0.4774; neighbours 1 P at 1.53 Å, 1 Co at 2.05 Å, 1 Mn at 2.11 Å
O ×1 at 0.9891 0.7481 0.8817; neighbours 1 P at 1.54 Å, 1 Co at 1.97 Å, 1 Mn at 2.25 Å
O ×1 at 0.7924 0.4973 0.5746; neighbours 1 P at 1.54 Å, 1 Li at 2.00 Å, 1 Co at 2.07 Å, 1 Mn at 2.39 Å
O ×1 at 0.5001 0.8962 0.0721; neighbours 1 P at 1.54 Å, 1 Mn at 1.89 Å
O ×1 at 0.6777 0.3791 0.2297; neighbours 1 P at 1.52 Å, 1 Co at 2.17 Å, 1 Mn at 2.24 Å, 1 Li at 2.25 Å
O ×1 at 0.6841 0.9063 0.9035; neighbours 1 P at 1.59 Å, 1 Cr at 2.02 Å, 1 Co at 2.06 Å, 1 Li at 2.09 Å
O ×1 at 0.2284 0.5905 0.1266; neighbours 1 P at 1.55 Å, 1 Mn at 1.96 Å, 1 Li at 2.02 Å
O ×1 at 0.7893 0.3953 0.8375; neighbours 1 P at 1.52 Å, 1 Cr at 1.92 Å
O ×1 at 0.3025 0.0873 0.0866; neighbours 1 P at 1.58 Å, 1 Co at 2.01 Å, 1 Mn at 2.07 Å, 1 Li at 2.14 Å
O ×1 at 0.3172 0.6093 0.7941; neighbours 1 P at 1.54 Å, 2 Li at 2.06–2.28 Å, 1 Co at 2.37 Å, 1 Mn at 2.50 Å
O ×1 at 0.4949 0.1535 0.9074; neighbours 1 P at 1.52 Å, 1 Cr at 1.93 Å, 1 Mn at 2.67 Å
O ×1 at 0.1961 0.5302 0.4038; neighbours 1 P at 1.53 Å, 1 Li at 1.90 Å, 1 Co at 2.03 Å
O ×1 at 0.9775 0.2552 0.1116; neighbours 1 P at 1.56 Å, 1 Cr at 2.02 Å, 1 Li at 2.10 Å
O ×1 at 0.9807 0.2383 0.5292; neighbours 1 P at 1.56 Å, 1 Li at 2.11 Å, 1 Co at 2.16 Å, 1 Mn at 2.17 Å
O ×1 at 0.5874 0.0794 0.4116; neighbours 1 P at 1.51 Å, 1 Li at 1.94 Å, 1 Mn at 2.12 Å
O ×1 at 0.8752 0.1348 0.7555; neighbours 1 P at 1.59 Å, 1 Cr at 2.02 Å, 1 Li at 2.12 Å, 1 Co at 2.16 Å
O ×1 at 0.7563 0.8840 0.4930; neighbours 1 P at 1.50 Å, 1 Mn at 2.07 Å
O ×1 at 0.6779 0.7142 0.1101; neighbours 1 P at 1.50 Å, 1 Mn at 2.07 Å
O ×1 at 0.3892 0.4260 0.3060; neighbours 1 P at 1.51 Å, 1 Li at 1.92 Å, 1 Mn at 2.13 Å
Volume 430.6 Å³ per formula unit, formation energy −2195 kcal/mol

### PbRe2CN2O10
Space group P2_1/c (No. 14), 64 atoms in the conventional cell
Cell: a = 10.709 Å, b = 6.879 Å, c = 13.530 Å, β = 104.70 °
Re ×4 at 0.0413 0.0736 0.6686; neighbours 4 O at 1.70–2.06 Å, 1 N at 1.79 Å
Re ×4 at 0.4479 0.2601 0.8899; neighbours 4 O at 1.70–1.76 Å
Pb ×4 at 0.2508 0.8258 0.9063; neighbours 8 O at 2.06–2.77 Å
C ×4 at 0.1748 0.4135 0.5829; neighbours 1 O at 1.25 Å, 2 N at 1.33–1.40 Å
N ×4 at 0.2856 0.4809 0.6535; neighbours 1 C at 1.40 Å
N ×4 at 0.1157 0.2713 0.6196; neighbours 1 C at 1.33 Å, 1 Re at 1.79 Å
O ×4 at 0.1443 0.0400 0.7942; neighbours 1 Re at 1.79 Å, 1 Pb at 2.21 Å
O ×4 at 0.3700 0.1122 0.9609; neighbours 1 Re at 1.75 Å, 1 Pb at 2.36 Å
O ×4 at 0.9010 0.1085 0.7224; neighbours 1 Re at 1.84 Å, 1 Pb at 2.54 Å
O ×4 at 0.8694 0.3854 0.0600; neighbours 1 Re at 2.06 Å, 1 Pb at 2.07 Å
O ×4 at 0.6159 0.2611 0.9448; neighbours 1 Re at 1.76 Å, 1 Pb at 2.23 Å
O ×4 at 0.4162 0.1750 0.7681; neighbours 1 Re at 1.70 Å
O ×4 at 0.0586 0.8604 0.6106; neighbours 1 Re at 1.70 Å
O ×4 at 0.1375 0.4834 0.4952; neighbours 1 C at 1.25 Å, 1 Pb at 2.32 Å
O ×4 at 0.3844 0.8135 0.8208; neighbours 1 Pb at 2.06 Å
O ×4 at 0.3878 0.4913 0.8888; neighbours 1 Re at 1.71 Å, 1 Pb at 2.77 Å
Volume 241.0 Å³ per formula unit, formation energy −168 kcal/mol